Mg14MoMn polymorphs (computed, ±2 kcal/mol)

1) Amm2, 337.1 Å³ per formula unit, energy above the lowest 0.0 kcal/mol; a = 10.016 Å, b = 6.197 Å, c = 10.864 Å
   Mg: 8 to 12 Mg at 2.99–3.23 Å, 0 to 2 Mo at 2.94–3.17 Å, 0 to 2 Mn at 2.97–3.15 Å
   Mn: 10 Mg at 2.97–3.15 Å, 2 Mo at 3.10 Å
   Mo: 10 Mg at 2.94–3.17 Å, 2 Mn at 3.10 Å
2) P-6m2, 336.4 Å³ per formula unit, energy above the lowest 2.8 kcal/mol; a = 6.245 Å, c = 9.960 Å
   Mg: 10 to 12 Mg at 2.99–3.26 Å, 0 to 2 Mn at 3.08–3.12 Å, 0 to 2 Mo at 2.98–3.12 Å
   Mn: 12 Mg at 3.08–3.12 Å
   Mo: 12 Mg at 2.98–3.12 Å


Mg6MoMn polymorphs (±1.2 kcal/mol)

1) Amm2, 156.2 Å³ per formula unit, energy above the lowest 0.0 kcal/mol
   Mg: 8 Mg at 2.85–3.14 Å, 2 Mn at 2.87–3.31 Å, 2 Mo at 3.01 Å
   Mg: 10 Mg at 2.96–3.09 Å, 2 Mn at 3.00 Å
   Mg: 8 Mg at 2.93–3.13 Å, 2 Mo at 2.95–3.23 Å, 2 Mn at 3.06 Å
   Mg: 10 Mg at 2.96–3.13 Å, 2 Mo at 3.00 Å
   Mn: 2 Mo at 2.78 Å, 10 Mg at 2.87–3.31 Å
   Mo: 2 Mn at 2.78 Å, 10 Mg at 2.95–3.23 Å
2) Amm2, 157.3 Å³ per formula unit, energy above the lowest 5.0 kcal/mol
   Mg: 8 Mg at 3.00–3.05 Å, 2 Mn at 3.03–3.12 Å, 2 Mo at 3.06–3.09 Å
   Mg: 8 Mg at 2.88–3.24 Å, 2 Mo at 2.98 Å, 2 Mn at 3.02 Å
   Mg: 2 Mn at 2.96 Å, 10 Mg at 2.97–3.18 Å
   Mg: 10 Mg at 2.91–3.24 Å, 2 Mo at 2.92 Å
   Mn: 10 Mg at 2.96–3.12 Å, 2 Mo at 3.00 Å
   Mo: 10 Mg at 2.92–3.09 Å, 2 Mn at 3.00 Å


Crystal structures (±1.2 kcal/mol per atom)

### Tl2Mn2Mo3O12
Space group P2_13 (No. 198), 76 atoms in the conventional cell
Cell: a = 10.884 Å
Mn ×4 at 0.8394 0.8394 0.8394
Mn ×4 at 0.1127 0.1127 0.1127
Tl ×4 at 0.5586 0.5586 0.5586
Tl ×4 at 0.3329 0.3329 0.3329
Mo ×12 at 0.5286 0.7032 0.8812
O ×12 at 0.5143 0.5503 0.8256
O ×12 at 0.7730 0.9703 0.9668
O ×12 at 0.5489 0.3020 0.7217
O ×12 at 0.6842 0.7400 0.8955
Volume 322.4 Å³ per formula unit, formation energy -823 kcal/mol

### Zn3MnMo9O45
Space group P1 (No. 1), 58 atoms in the conventional cell
Cell: a = 9.487 Å, b = 9.734 Å, c = 10.255 Å, α = 66.96 °, β = 88.89 °, γ = 70.53 °
Mn ×1 at 0.5040 0.5019 0.4899
Zn ×1 at 0.5252 0.9484 0.0471
Zn ×1 at 0.1162 0.4768 0.1863
Zn ×1 at 0.0629 0.9267 0.5385
Mo ×1 at 0.4282 0.6909 0.6917
Mo ×1 at 0.7407 0.5616 0.2742
Mo ×1 at 0.3413 0.2602 0.5064
Mo ×1 at 0.5905 0.3144 0.8267
Mo ×1 at 0.8488 0.3926 0.6098
Mo ×1 at 0.6912 0.1317 0.6042
Mo ×1 at 0.1545 0.6381 0.4084
Mo ×1 at 0.3925 0.6500 0.1633
Mo ×1 at 0.3524 0.8742 0.3506
O ×1 at 0.5471 0.1424 0.9248
O ×1 at 0.9159 0.4399 0.7319
O ×1 at 0.8639 0.0505 0.5488
O ×1 at 0.0308 0.7697 0.4695
O ×1 at 0.2721 0.5883 0.0915
O ×1 at 0.4109 0.9952 0.2020
O ×1 at 0.4150 0.4855 0.8088
O ×1 at 0.8146 0.5788 0.4321
O ×1 at 0.5414 0.1620 0.4695
O ×1 at 0.1911 0.4365 0.5440
O ×1 at 0.5869 0.5195 0.1781
O ×1 at 0.4708 0.8357 0.5095
O ×1 at 0.7052 0.3267 0.9403
O ×1 at 0.9980 0.2591 0.5791
O ×1 at 0.6741 0.9787 0.7468
O ×1 at 0.0529 0.6350 0.2701
O ×1 at 0.4012 0.8274 0.0322
O ×1 at 0.1820 0.9922 0.3806
O ×1 at 0.6566 0.0890 0.2310
O ×1 at 0.2191 0.3021 0.9332
O ×1 at 0.0354 0.6460 0.8724
O ×1 at 0.1113 0.0790 0.8955
O ×1 at 0.9788 0.5723 0.9821
O ×1 at 0.9154 0.1708 0.1926
O ×1 at 0.7634 0.2205 0.7299
O ×1 at 0.2389 0.7884 0.2514
O ×1 at 0.5338 0.7136 0.8056
O ×1 at 0.9051 0.4462 0.2374
O ×1 at 0.3231 0.1037 0.6433
O ×1 at 0.2350 0.2871 0.3534
O ×1 at 0.7053 0.7538 0.1431
O ×1 at 0.2408 0.8124 0.6845
O ×1 at 0.8963 0.9674 0.0540
O ×1 at 0.9987 0.2158 0.1098
O ×1 at 0.1217 0.9821 0.8469
O ×1 at 0.4902 0.3101 0.6255
O ×1 at 0.6051 0.5151 0.6396
O ×1 at 0.6885 0.3822 0.4554
O ×1 at 0.3323 0.6546 0.5131
O ×1 at 0.3708 0.4904 0.3650
O ×1 at 0.5167 0.6755 0.3297
O ×1 at 0.9107 0.8863 0.9875
O ×1 at 0.2654 0.3175 0.0336
O ×1 at 0.9512 0.7150 0.7571
O ×1 at 0.7220 0.9586 0.3245
Volume 814.9 Å³ per formula unit, formation energy -1918 kcal/mol

### MoMn2P12
Space group C2/c (No. 15), 60 atoms in the conventional cell
Cell: a = 15.916 Å, b = 5.709 Å, c = 10.519 Å, β = 115.76 °
Mn ×8 at 0.3196 0.6920 0.4544
Mo ×4 at 0.5000 0.8046 0.2500
P ×8 at 0.2274 0.8232 0.0758
P ×8 at 0.5611 0.1412 0.1657
P ×8 at 0.8478 0.8235 0.7590
P ×8 at 0.5328 0.5438 0.9259
P ×8 at 0.6161 0.9463 0.5032
P ×8 at 0.6774 0.6759 0.8343
Volume 215.2 Å³ per formula unit, formation energy -137 kcal/mol

### MoMn2Rh
Space group P4/mmm (No. 123), 4 atoms in the conventional cell
Cell: a = 4.202 Å, c = 3.134 Å
Mn ×2 at 0.5000 0.0000 0.0000
Mo ×1 at 0.5000 0.5000 0.5000
Rh ×1 at 0.0000 0.0000 0.5000
Volume 55.3 Å³ per formula unit, formation energy -8 kcal/mol


Crystal structures (±0.05 eV per atom)

MnMoN2
Space group P6_3/mmc (No. 194), 8 atoms in the conventional cell
Cell: a = 2.905 Å, c = 11.076 Å
Mn ×2 at 0.0000 0.0000 0.0000
Mo ×2 at 0.0000 0.0000 0.7500
N ×4 at 0.6667 0.3333 0.8668
Volume 40.5 Å³ per formula unit, formation energy -1.92 eV per formula unit

Na6Mg3SnP4S2O24
Space group P1 (No. 1), 120 atoms in the conventional cell
Cell: a = 8.797 Å, b = 8.797 Å, c = 21.528 Å, α = 89.94 °, β = 89.75 °, γ = 60.16 °
Na: neighbours 6 to 9 O at 2.29–3.05 Å
Mg: neighbours 6 O at 1.93–2.32 Å
Sn: neighbours 6 O at 1.97–2.12 Å
P: neighbours 4 O at 1.49–1.60 Å
S: neighbours 4 O at 1.43–1.51 Å
O: neighbours 0 to 1 S at 1.43–1.51 Å, 0 to 1 Mg at 1.93–2.32 Å, 0 to 3 Na at 2.29–3.05 Å, 0 to 1 P at 1.49–1.60 Å, 0 to 1 Sn at 1.97–2.12 Å
Volume 481.7 Å³ per formula unit, formation energy -98.81 eV per formula unit


Crystal structures (±0.05 eV/atom)

### Sr3MoN4
Space group C2/c (No. 15), 96 atoms in the conventional cell
Cell: a = 17.778 Å, b = 10.271 Å, c = 9.859 Å, β = 98.00 °
Sr ×8 at 0.6860 0.0344 0.2988
Sr ×8 at 0.5225 0.1602 0.0875
Sr ×8 at 0.6534 0.7346 0.0995
Sr ×8 at 0.8227 0.1273 0.0453
Sr ×4 at 0.5000 0.4890 0.7500
Mo ×8 at 0.1759 0.8521 0.2883
Mo ×4 at 0.5000 0.1663 0.7500
N ×8 at 0.4029 0.7533 0.6645
N ×8 at 0.2647 0.7473 0.8165
N ×8 at 0.4494 0.7208 0.1219
N ×8 at 0.7599 0.0944 0.5558
N ×8 at 0.8602 0.9984 0.3084
N ×8 at 0.4348 0.9331 0.3443
Volume 148.6 Å³ per formula unit, formation energy -0.962 eV/atom

### Sr3Mo2N4
Space group Pnna (No. 52), 36 atoms in the conventional cell
Cell: a = 5.952 Å, b = 10.405 Å, c = 9.717 Å
Sr ×8 at 0.1192 0.6594 0.9212
Sr ×4 at 0.2500 0.0000 0.8982
Mo ×4 at 0.2500 0.0000 0.2357
Mo ×4 at 0.1281 0.7500 0.2500
N ×8 at 0.3360 0.8478 0.1206
N ×8 at 0.0065 0.9219 0.3397
Volume 150.4 Å³ per formula unit, formation energy -0.591 eV/atom

### Ta3Mo3N4
Space group P4mm (No. 99), 10 atoms in the conventional cell
Cell: a = 3.030 Å, c = 12.526 Å
Ta ×1 at 0.5000 0.5000 0.6460
Ta ×1 at 0.5000 0.5000 0.3515
Ta ×1 at 0.0000 0.0000 0.8532
Mo ×1 at 0.5000 0.5000 0.0042
Mo ×1 at 0.0000 0.0000 0.4994
Mo ×1 at 0.0000 0.0000 0.1467
N ×1 at 0.0000 0.0000 0.3234
N ×1 at 0.5000 0.5000 0.8269
N ×1 at 0.5000 0.5000 0.1731
N ×1 at 0.0000 0.0000 0.6755
Volume 115.0 Å³ per formula unit, formation energy -0.790 eV/atom


Mo3N2O10 polymorphs (±7 meV/atom)

a) P1, 223.7 Å³ per formula unit, relative energy 0 meV/atom
   Mo: 5 O at 1.66–2.07 Å
   N: 1 N at 1.12–1.18 Å, 0 to 1 O at 1.18–1.54 Å
   O: 0 to 3 Mo at 1.66–2.07 Å, 0 to 2 N at 1.18–1.54 Å

b) P1, 250.3 Å³ per formula unit, relative energy 115 meV/atom
   Mo: 4 to 6 O at 1.67–2.59 Å
   N: 0 to 1 O at 1.15–1.19 Å, 0 to 1 N at 1.13 Å
   O: 0 to 2 Mo at 1.67–2.59 Å, 0 to 1 N at 1.15–1.19 Å

c) C2/c, 250.7 Å³ per formula unit, relative energy 157 meV/atom
   Mo: 4 to 5 O at 1.67–2.13 Å, 0 to 1 Mo at 2.55 Å
   N: 1 O at 1.15 Å
   O: 0 to 2 Mo at 1.67–2.13 Å, 0 to 1 N at 1.15 Å